# Crystal structures (computed, machine-learned potential, ±1.2 kcal/mol per atom)

Pm2IrAg
Space group Fm-3m (No. 225), 16 atoms in the conventional cell
Cell: a = 7.102 Å
Pm ×8 at 0.2500 0.7500 0.2500; neighbours 4 Ir at 3.08 Å, 4 Ag at 3.08 Å, 6 Pm at 3.55 Å
Ag ×4 at 0.5000 0.5000 0.5000; neighbours 8 Pm at 3.08 Å, 6 Ir at 3.55 Å
Ir ×4 at 0.0000 0.0000 0.0000; neighbours 8 Pm at 3.08 Å, 6 Ag at 3.55 Å
Volume 89.6 Å³ per formula unit, formation energy -45 kcal/mol

---

CsH
Space group Fm-3m (No. 225), 8 atoms in the conventional cell
Cell: a = 6.280 Å
Cs ×4 at 0.5000 0.5000 0.5000; neighbours 6 H at 3.14 Å
H ×4 at 0.0000 0.0000 0.0000; neighbours 6 Cs at 3.14 Å
Volume 61.9 Å³ per formula unit, formation energy -11 kcal/mol

---

SrMg6C
Space group Pm (No. 6), 8 atoms in the conventional cell
Cell: a = 5.234 Å, b = 3.554 Å, c = 10.262 Å, β = 103.67 °
Sr ×1 at 0.0487 0.5000 0.3959; neighbours 1 C at 2.66 Å, 12 Mg at 3.42–3.80 Å, 2 Sr at 3.55 Å
Mg ×1 at 0.3351 0.5000 0.9988; neighbours 1 C at 2.19 Å, 10 Mg at 3.03–3.36 Å
Mg ×1 at 0.7483 0.5000 0.8134; neighbours 10 Mg at 3.09–3.29 Å
Mg ×1 at 0.5008 0.0000 0.2430; neighbours 2 C at 2.24 Å, 5 Mg at 2.73–3.34 Å, 4 Sr at 3.42–3.60 Å
Mg ×1 at 0.8617 0.0000 0.0897; neighbours 2 C at 2.24 Å, 8 Mg at 2.73–3.36 Å, 2 Sr at 3.54 Å
Mg ×1 at 0.2036 0.0000 0.7324; neighbours 8 Mg at 3.11–3.29 Å, 2 Sr at 3.80 Å
Mg ×1 at 0.6190 0.0000 0.5603; neighbours 5 Mg at 3.09–3.17 Å, 4 Sr at 3.54–3.59 Å
C ×1 at 0.6828 0.5000 0.1665; neighbours 5 Mg at 2.19–2.24 Å, 1 Sr at 2.66 Å
Volume 185.5 Å³ per formula unit, formation energy 26 kcal/mol